Crystal structures (calculated, ±0.05 eV/atom)

Tb2MnGa6
Space group Fm-3m (No. 225), 36 atoms in the conventional cell
Cell: a = 8.682 Å
Tb ×8 at 0.2500 0.2500 0.2500; neighbours 12 Ga at 3.08 Å, 4 Mn at 3.76 Å, 6 Tb at 4.34 Å
Mn ×4 at 0.0000 0.0000 0.0000; neighbours 6 Ga at 2.44 Å, 8 Tb at 3.76 Å
Ga ×24 at 0.0000 0.0000 0.2813; neighbours 1 Mn at 2.44 Å, 4 Ga at 2.69 Å, 4 Tb at 3.08 Å
Volume 163.6 Å³ per formula unit, formation energy -0.614 eV/atom

BaCaGaBiO6
Space group F-43m (No. 216), 40 atoms in the conventional cell
Cell: a = 8.043 Å
Ba ×4 at 0.2500 0.7500 0.2500; neighbours 12 O at 2.84 Å
Ca ×4 at 0.7500 0.2500 0.7500; neighbours 12 O at 2.84 Å
Ga ×4 at 0.0000 0.0000 0.5000; neighbours 6 O at 1.97 Å
Bi ×4 at 0.0000 0.0000 0.0000; neighbours 6 O at 2.05 Å
O ×24 at 0.7551 0.0000 0.5000; neighbours 1 Ga at 1.97 Å, 1 Bi at 2.05 Å, 2 Ca at 2.84 Å, 2 Ba at 2.84 Å
Volume 130.1 Å³ per formula unit, formation energy -2.164 eV/atom

Na16Al12Si12I3ClO48
Space group P222 (No. 16), 92 atoms in the conventional cell
Cell: a = 8.938 Å, b = 8.938 Å, c = 17.876 Å
Na ×4 at 0.8010 0.1989 0.1502; neighbours 5 O at 2.31–2.98 Å, 1 I at 3.03 Å
Na ×4 at 0.8077 0.1924 0.6542; neighbours 4 O at 2.31–2.98 Å, 1 I at 3.03 Å
Na ×4 at 0.3022 0.3022 0.0997; neighbours 6 O at 2.32–3.01 Å, 1 I at 3.07 Å
Na ×4 at 0.3187 0.3188 0.5897; neighbours 4 O at 2.36–3.04 Å, 1 Cl at 2.80 Å
Al ×2 at 0.0000 0.5000 0.1266; neighbours 4 O at 1.74 Å
Al ×2 at 0.0000 0.5000 0.6236; neighbours 4 O at 1.74 Å
Al ×4 at 0.5002 0.2498 0.2520; neighbours 4 O at 1.74 Å
Al ×2 at 0.7493 0.0000 0.0000; neighbours 4 O at 1.74 Å
Al ×2 at 0.7511 0.0000 0.5000; neighbours 4 O at 1.74 Å
Si ×2 at 0.5000 0.0000 0.1262; neighbours 4 O at 1.62 Å
Si ×2 at 0.5000 0.0000 0.6234; neighbours 4 O at 1.62 Å
Si ×2 at 0.0000 0.2510 0.0000; neighbours 4 O at 1.62 Å
Si ×2 at 0.0000 0.2496 0.5000; neighbours 4 O at 1.62 Å
Si ×4 at 0.7497 0.5003 0.2520; neighbours 4 O at 1.62 Å
I ×2 at 0.0000 0.0000 0.2450; neighbours 4 Na at 3.03 Å
I ×1 at 0.5000 0.5000 0.0000; neighbours 4 Na at 3.07 Å
Cl ×1 at 0.5000 0.5000 0.5000; neighbours 4 Na at 2.80 Å
O ×4 at 0.8486 0.4454 0.1813; neighbours 1 Si at 1.62 Å, 1 Al at 1.74 Å, 2 Na at 2.31–3.01 Å
O ×4 at 0.8492 0.4429 0.6778; neighbours 1 Si at 1.62 Å, 1 Al at 1.74 Å, 2 Na at 2.31–3.04 Å
O ×4 at 0.5540 0.1415 0.1759; neighbours 1 Si at 1.62 Å, 1 Al at 1.74 Å, 2 Na at 2.31–3.00 Å
O ×4 at 0.5576 0.1402 0.6730; neighbours 1 Si at 1.62 Å, 1 Al at 1.74 Å, 1 Na at 2.31 Å
O ×4 at 0.8578 0.1522 0.0263; neighbours 1 Si at 1.62 Å, 1 Al at 1.74 Å, 2 Na at 2.31–2.99 Å
O ×4 at 0.8604 0.1500 0.5294; neighbours 1 Si at 1.62 Å, 1 Al at 1.74 Å, 1 Na at 2.31 Å
O ×4 at 0.3491 0.3587 0.2241; neighbours 1 Si at 1.62 Å, 1 Al at 1.74 Å, 2 Na at 2.32–2.98 Å
O ×4 at 0.3502 0.3603 0.7194; neighbours 1 Si at 1.62 Å, 1 Al at 1.74 Å, 1 Na at 2.37 Å
O ×4 at 0.0530 0.3493 0.0713; neighbours 1 Si at 1.62 Å, 1 Al at 1.74 Å, 2 Na at 2.32–2.98 Å
O ×4 at 0.0597 0.3501 0.5692; neighbours 1 Si at 1.62 Å, 1 Al at 1.74 Å, 1 Na at 2.36 Å
O ×4 at 0.3587 0.0532 0.0763; neighbours 1 Si at 1.62 Å, 1 Al at 1.74 Å, 2 Na at 2.32–2.98 Å
O ×4 at 0.3603 0.0595 0.5740; neighbours 1 Si at 1.62 Å, 1 Al at 1.74 Å, 1 Na at 2.36 Å
Volume 1428.0 Å³ per formula unit, formation energy -3.025 eV/atom

Rb2AuRuF6
Space group P-1 (No. 2), 10 atoms in the conventional cell
Cell: a = 5.714 Å, b = 5.774 Å, c = 6.346 Å, α = 103.86 °, β = 110.03 °, γ = 108.70 °
Rb ×2 at 0.5203 0.2586 0.7570; neighbours 8 F at 2.77–2.98 Å
Ru ×1 at 0.0000 0.0000 0.0000; neighbours 6 F at 1.96–2.06 Å
Au ×1 at 0.0000 0.5000 0.5000; neighbours 2 F at 2.03 Å
F ×2 at 0.8301 0.1856 0.1797; neighbours 1 Au at 2.03 Å, 1 Ru at 2.06 Å, 2 Rb at 2.88–2.92 Å
F ×2 at 0.9302 0.7359 0.1447; neighbours 1 Ru at 1.96 Å, 3 Rb at 2.79–2.97 Å
F ×2 at 0.6308 0.7832 0.7201; neighbours 1 Ru at 1.96 Å, 3 Rb at 2.77–2.98 Å
Volume 171.4 Å³ per formula unit, formation energy -1.990 eV/atom